## Relaxed crystal structures (computed, machine-learned potential, ±0.7 kcal/mol per atom)

Li3CoMnO5
Space group Cm (No. 8), 40 atoms in the conventional cell
Cell: a = 23.519 Å, b = 2.832 Å, c = 5.064 Å, β = 93.55 °
Li ×2 at 0.0041 0.5000 0.4923; neighbours 6 O at 1.94–2.23 Å
Li ×2 at 0.4030 0.5000 0.3081; neighbours 6 O at 2.07–2.17 Å
Li ×2 at 0.2991 0.0000 0.1214; neighbours 6 O at 2.00–2.18 Å
Li ×2 at 0.1936 0.5000 0.8719; neighbours 5 O at 1.89–2.21 Å
Li ×2 at 0.1050 0.0000 0.6978; neighbours 6 O at 2.00–2.40 Å
Li ×2 at 0.0973 0.5000 0.1981; neighbours 6 O at 2.03–2.12 Å
Mn ×2 at 0.0013 0.0000 0.0003; neighbours 6 O at 1.77–2.03 Å
Mn ×2 at 0.3009 0.5000 0.6188; neighbours 6 O at 1.84–1.95 Å
Co ×2 at 0.4004 0.0000 0.8047; neighbours 6 O at 1.90–1.93 Å
Co ×2 at 0.1909 0.0000 0.3562; neighbours 6 O at 1.75–2.53 Å
O ×2 at 0.0420 0.5000 0.8544; neighbours 2 Mn at 1.89 Å, 4 Li at 1.99–2.23 Å
O ×2 at 0.4456 0.5000 0.6775; neighbours 2 Co at 1.91 Å, 1 Mn at 2.03 Å, 3 Li at 2.07–2.22 Å
O ×2 at 0.3492 0.0000 0.4910; neighbours 1 Co at 1.93 Å, 2 Mn at 1.95 Å, 3 Li at 2.15 Å
O ×2 at 0.2558 0.5000 0.3089; neighbours 1 Mn at 1.84 Å, 2 Li at 2.02 Å, 2 Co at 2.11 Å
O ×2 at 0.1538 0.0000 0.0458; neighbours 1 Co at 1.75 Å, 5 Li at 1.94–2.12 Å
O ×2 at 0.4501 0.0000 0.1151; neighbours 1 Co at 1.90 Å, 2 Mn at 1.97 Å, 3 Li at 2.08–2.23 Å
O ×2 at 0.3538 0.5000 0.9321; neighbours 2 Co at 1.93 Å, 1 Mn at 1.95 Å, 3 Li at 2.17 Å
O ×2 at 0.2598 0.0000 0.7600; neighbours 2 Mn at 1.88 Å, 3 Li at 2.00–2.21 Å, 1 Co at 2.53 Å
O ×2 at 0.1521 0.5000 0.5390; neighbours 4 Li at 1.89–2.09 Å, 2 Co at 1.95 Å
O ×2 at 0.0417 0.0000 0.3065; neighbours 1 Mn at 1.77 Å, 5 Li at 1.94–2.40 Å
Volume 84.2 Å³ per formula unit, formation energy −449 kcal/mol

Li4Co2MnO7
Space group Cm (No. 8), 56 atoms in the conventional cell
Cell: a = 32.681 Å, b = 2.824 Å, c = 5.038 Å, β = 93.06 °
Li ×2 at 0.5028 0.0000 0.5114; neighbours 6 O at 1.93–2.25 Å
Li ×2 at 0.9309 0.0000 0.6365; neighbours 6 O at 2.00–2.27 Å
Li ×2 at 0.8602 0.5000 0.7908; neighbours 6 O at 2.03–2.16 Å
Li ×2 at 0.7847 0.0000 0.9209; neighbours 6 O at 2.03–2.14 Å
Li ×2 at 0.7089 0.5000 0.0481; neighbours 6 O at 1.93–2.29 Å
Li ×2 at 0.5759 0.5000 0.3560; neighbours 6 O at 1.97–2.44 Å
Li ×2 at 0.6408 0.0000 0.2410; neighbours 5 O at 1.90–2.15 Å
Li ×2 at 0.5698 0.0000 0.8541; neighbours 6 O at 2.04–2.12 Å
Mn ×2 at 0.5001 0.5000 0.0024; neighbours 6 O at 1.76–2.04 Å
Mn ×2 at 0.7867 0.5000 0.4228; neighbours 6 O at 1.87–1.94 Å
Co ×2 at 0.9272 0.5000 0.1476; neighbours 6 O at 1.90–1.93 Å
Co ×2 at 0.8575 0.0000 0.2853; neighbours 6 O at 1.89–1.95 Å
Co ×2 at 0.7155 0.0000 0.5541; neighbours 6 O at 1.85–2.00 Å
Co ×2 at 0.6372 0.5000 0.7467; neighbours 6 O at 1.76–2.42 Å
O ×2 at 0.5293 0.0000 0.1700; neighbours 2 Mn at 1.88 Å, 4 Li at 1.97–2.24 Å
O ×2 at 0.9598 0.0000 0.2971; neighbours 2 Co at 1.90 Å, 3 Li at 2.00–2.23 Å, 1 Mn at 2.04 Å
O ×2 at 0.8904 0.5000 0.4347; neighbours 3 Co at 1.91–1.93 Å, 3 Li at 2.09–2.15 Å
O ×2 at 0.8208 0.0000 0.5788; neighbours 2 Mn at 1.94 Å, 1 Co at 1.95 Å, 3 Li at 2.14 Å
O ×2 at 0.7523 0.5000 0.7079; neighbours 1 Mn at 1.87 Å, 2 Co at 1.98 Å, 3 Li at 2.04–2.28 Å
O ×2 at 0.6101 0.5000 0.0380; neighbours 1 Co at 1.76 Å, 5 Li at 1.99–2.11 Å
O ×2 at 0.6824 0.0000 0.8408; neighbours 3 Co at 1.85–2.08 Å, 2 Li at 1.93 Å
O ×2 at 0.9628 0.5000 0.8602; neighbours 1 Co at 1.90 Å, 2 Mn at 1.97 Å, 3 Li at 2.05–2.25 Å
O ×2 at 0.8927 0.0000 0.9990; neighbours 3 Co at 1.89–1.93 Å, 3 Li at 2.03–2.27 Å
O ×2 at 0.8232 0.5000 0.1339; neighbours 1 Mn at 1.93 Å, 2 Co at 1.93 Å, 3 Li at 2.14–2.16 Å
O ×2 at 0.7550 0.0000 0.2636; neighbours 2 Mn at 1.90 Å, 1 Co at 2.00 Å, 3 Li at 2.03–2.29 Å
O ×2 at 0.6854 0.5000 0.3975; neighbours 3 Co at 1.87–2.42 Å, 3 Li at 1.96–2.15 Å
O ×2 at 0.5290 0.5000 0.7175; neighbours 1 Mn at 1.76 Å, 5 Li at 1.93–2.44 Å
O ×2 at 0.6082 0.0000 0.5432; neighbours 4 Li at 1.90–2.06 Å, 2 Co at 1.96 Å
Volume 116.1 Å³ per formula unit, formation energy −603 kcal/mol

Li4Co2MnO7
Space group C2/m (No. 12), 56 atoms in the conventional cell
Cell: a = 20.677 Å, b = 2.823 Å, c = 7.973 Å, β = 102.03 °
Li ×4 at 0.7905 0.0000 0.1584; neighbours 6 O at 1.99–2.19 Å
Li ×2 at 0.0000 0.5000 0.0000; neighbours 6 O at 1.95–2.15 Å
Li ×4 at 0.8671 0.5000 0.4341; neighbours 6 O at 1.86–2.31 Å
Li ×4 at 0.5604 0.5000 0.3132; neighbours 6 O at 1.88–2.32 Å
Li ×2 at 0.5000 0.0000 0.5000; neighbours 6 O at 2.05 Å
Mn ×4 at 0.6425 0.0000 0.0753; neighbours 6 O at 1.88–1.93 Å
Co ×4 at 0.5709 0.5000 0.7826; neighbours 6 O at 1.83–2.03 Å
Co ×4 at 0.7860 0.0000 0.6397; neighbours 6 O at 1.89–1.94 Å
O ×4 at 0.7079 0.5000 0.1139; neighbours 2 Mn at 1.93 Å, 1 Co at 1.94 Å, 3 Li at 2.18 Å
O ×4 at 0.9200 0.0000 0.9583; neighbours 2 Mn at 1.89 Å, 1 Co at 2.03 Å, 3 Li at 2.15–2.28 Å
O ×4 at 0.6398 0.0000 0.8379; neighbours 1 Mn at 1.88 Å, 2 Co at 1.99 Å, 3 Li at 2.01–2.14 Å
O ×4 at 0.7771 0.0000 0.3990; neighbours 3 Co at 1.89 Å, 3 Li at 1.99–2.31 Å
O ×4 at 0.9908 0.5000 0.2385; neighbours 2 Co at 1.89 Å, 4 Li at 1.95–2.05 Å
O ×4 at 0.8503 0.5000 0.6829; neighbours 1 Mn at 1.90 Å, 2 Co at 1.92 Å, 3 Li at 2.08–2.32 Å
O ×4 at 0.5733 0.5000 0.5539; neighbours 1 Co at 1.83 Å, 5 Li at 1.86–2.05 Å
Volume 113.8 Å³ per formula unit, formation energy −603 kcal/mol

Li4Co2MnO7
Space group Cm (No. 8), 56 atoms in the conventional cell
Cell: a = 14.785 Å, b = 2.813 Å, c = 12.321 Å, β = 118.05 °
Li ×2 at 0.2253 0.0000 0.0821; neighbours 6 O at 1.89–2.23 Å
Li ×2 at 0.5522 0.5000 0.3293; neighbours 6 O at 1.95–2.35 Å
Li ×2 at 0.4343 0.5000 0.6445; neighbours 6 O at 2.04–2.17 Å
Li ×2 at 0.7919 0.0000 0.9524; neighbours 6 O at 1.88–2.39 Å
Li ×2 at 0.1427 0.5000 0.2122; neighbours 6 O at 1.97–2.14 Å
Li ×2 at 0.4922 0.0000 0.4905; neighbours 6 O at 1.91–2.18 Å
Li ×2 at 0.8611 0.5000 0.7912; neighbours 6 O at 1.93–2.13 Å
Li ×2 at 0.4218 0.0000 0.1435; neighbours 6 O at 1.97–2.14 Å
Mn ×2 at 0.4998 0.5000 0.0054; neighbours 6 O at 1.76–2.04 Å, 2 Mn at 2.81 Å
Mn ×2 at 0.7128 0.0000 0.5692; neighbours 6 O at 1.89–1.92 Å, 2 Mn at 2.81 Å
Co ×2 at 0.3582 0.5000 0.2844; neighbours 6 O at 1.85–2.01 Å
Co ×2 at 0.5720 0.0000 0.8559; neighbours 6 O at 1.90–1.92 Å
Co ×2 at 0.2866 0.0000 0.4293; neighbours 6 O at 1.87–1.97 Å
Co ×2 at 0.6433 0.5000 0.7145; neighbours 6 O at 1.88–1.95 Å
O ×2 at 0.0955 0.5000 0.0216; neighbours 1 Co at 1.90 Å, 2 Mn at 1.94 Å, 3 Li at 2.11–2.21 Å
O ×2 at 0.4550 0.0000 0.3196; neighbours 2 Co at 1.91 Å, 4 Li at 1.91–1.99 Å
O ×2 at 0.3105 0.0000 0.6005; neighbours 2 Mn at 1.92 Å, 1 Co at 1.97 Å, 3 Li at 2.10–2.17 Å
O ×2 at 0.6672 0.5000 0.8788; neighbours 3 Co at 1.88–1.91 Å, 3 Li at 2.15–2.23 Å
O ×2 at 0.5378 0.5000 0.1640; neighbours 1 Mn at 1.76 Å, 5 Li at 1.95–2.14 Å
O ×2 at 0.3820 0.5000 0.4589; neighbours 3 Co at 1.90–2.01 Å, 3 Li at 2.04 Å
O ×2 at 0.7393 0.0000 0.7366; neighbours 1 Mn at 1.91 Å, 2 Co at 1.92 Å, 3 Li at 2.13–2.39 Å
O ×2 at 0.3208 0.5000 0.1184; neighbours 1 Co at 1.85 Å, 5 Li at 1.88–1.97 Å
O ×2 at 0.6890 0.0000 0.4048; neighbours 1 Mn at 1.89 Å, 2 Co at 1.93 Å, 3 Li at 2.14–2.27 Å
O ×2 at 0.5482 0.0000 0.6887; neighbours 3 Co at 1.91 Å, 3 Li at 2.06–2.18 Å
O ×2 at 0.9030 0.5000 0.9653; neighbours 2 Mn at 1.90 Å, 4 Li at 1.93–2.11 Å
O ×2 at 0.2625 0.0000 0.2663; neighbours 3 Co at 1.87–1.93 Å, 3 Li at 2.07–2.11 Å
O ×2 at 0.6174 0.5000 0.5442; neighbours 2 Mn at 1.91 Å, 1 Co at 1.95 Å, 3 Li at 2.17–2.35 Å
O ×2 at 0.4752 0.5000 0.8281; neighbours 2 Co at 1.92 Å, 1 Mn at 2.04 Å, 3 Li at 2.05–2.08 Å
Volume 113.1 Å³ per formula unit, formation energy −612 kcal/mol

Li9Co5Mn2O16
Space group Cm (No. 8), 64 atoms in the conventional cell
Cell: a = 9.506 Å, b = 2.804 Å, c = 19.716 Å, β = 99.40 °
Li ×2 at 0.7666 0.0000 0.0737; neighbours 6 O at 1.97–2.28 Å
Li ×2 at 0.7433 0.5000 0.1862; neighbours 6 O at 2.01–2.17 Å
Li ×2 at 0.7424 0.0000 0.3111; neighbours 6 O at 1.95–2.11 Å
Li ×2 at 0.7406 0.5000 0.4334; neighbours 6 O at 2.04–2.12 Å
Li ×2 at 0.2389 0.5000 0.5569; neighbours 6 O at 2.03–2.11 Å
Li ×2 at 0.2383 0.0000 0.6753; neighbours 6 O at 2.01–2.46 Å
Li ×2 at 0.2641 0.5000 0.8231; neighbours 6 O at 2.00–2.47 Å
Li ×2 at 0.2648 0.0000 0.9412; neighbours 6 O at 1.99–2.10 Å
Li ×2 at 0.0078 0.5000 0.1288; neighbours 6 O at 1.98–2.06 Å
Mn ×2 at 0.5162 0.5000 0.0069; neighbours 6 O at 1.77–2.02 Å, 2 Mn at 2.80 Å
Mn ×2 at 0.0011 0.0000 0.7490; neighbours 6 O at 1.93–2.16 Å, 2 Mn at 2.80 Å
Co ×2 at 0.9935 0.0000 0.2485; neighbours 6 O at 1.78–1.97 Å
Co ×2 at 0.9930 0.5000 0.3738; neighbours 6 O at 1.89–1.92 Å
Co ×2 at 0.9898 0.0000 0.4965; neighbours 6 O at 1.91 Å
Co ×2 at 0.9858 0.5000 0.6191; neighbours 6 O at 1.90–1.97 Å
Co ×2 at 0.0155 0.5000 0.8788; neighbours 6 O at 1.90–1.96 Å
O ×2 at 0.1224 0.5000 0.9690; neighbours 1 Co at 1.90 Å, 2 Mn at 1.95 Å, 3 Li at 2.08–2.28 Å
O ×2 at 0.6290 0.5000 0.0876; neighbours 1 Mn at 1.77 Å, 5 Li at 1.97–2.07 Å
O ×2 at 0.1081 0.5000 0.2248; neighbours 2 Co at 1.88 Å, 4 Li at 1.95–2.13 Å
O ×2 at 0.1024 0.0000 0.3426; neighbours 3 Co at 1.91–1.97 Å, 3 Li at 2.04–2.10 Å
O ×2 at 0.1000 0.5000 0.4652; neighbours 3 Co at 1.91 Å, 3 Li at 2.06–2.10 Å
O ×2 at 0.0958 0.0000 0.5876; neighbours 3 Co at 1.91 Å, 3 Li at 2.01–2.11 Å
O ×2 at 0.1040 0.5000 0.7108; neighbours 2 Mn at 1.93 Å, 1 Co at 1.97 Å, 3 Li at 2.09–2.47 Å
O ×2 at 0.1294 0.0000 0.8495; neighbours 2 Co at 1.92 Å, 3 Li at 2.02–2.04 Å, 1 Mn at 2.15 Å
O ×2 at 0.8823 0.0000 0.1669; neighbours 1 Co at 1.78 Å, 5 Li at 1.98–2.06 Å
O ×2 at 0.8869 0.5000 0.2839; neighbours 3 Co at 1.89–1.93 Å, 3 Li at 2.09–2.17 Å
O ×2 at 0.8828 0.0000 0.4059; neighbours 3 Co at 1.91 Å, 3 Li at 2.08–2.11 Å
O ×2 at 0.8806 0.5000 0.5286; neighbours 3 Co at 1.90 Å, 3 Li at 2.08–2.12 Å
O ×2 at 0.8720 0.0000 0.6484; neighbours 2 Co at 1.92 Å, 3 Li at 2.02 Å, 1 Mn at 2.16 Å
O ×2 at 0.8979 0.5000 0.7871; neighbours 2 Mn at 1.93 Å, 1 Co at 1.96 Å, 3 Li at 2.09–2.46 Å
O ×2 at 0.4058 0.5000 0.9101; neighbours 2 Co at 1.91 Å, 3 Li at 2.00–2.10 Å, 1 Mn at 2.02 Å
O ×2 at 0.8998 0.5000 0.0296; neighbours 2 Mn at 1.88 Å, 4 Li at 1.99–2.16 Å
Volume 259.2 Å³ per formula unit, formation energy −1381 kcal/mol

Li9Co5Mn2O16
Space group P-1 (No. 2), 32 atoms in the conventional cell
Cell: a = 4.859 Å, b = 6.330 Å, c = 8.526 Å, α = 97.45 °, β = 95.33 °, γ = 96.98 °
Li ×2 at 0.2554 0.2901 0.6673; neighbours 6 O at 1.92–2.30 Å
Li ×2 at 0.2661 0.5761 0.4470; neighbours 6 O at 2.00–2.22 Å
Li ×2 at 0.7325 0.1727 0.7881; neighbours 6 O at 1.95–2.27 Å
Li ×2 at 0.2556 0.0624 0.9306; neighbours 6 O at 1.93–2.13 Å
Li ×1 at 0.5000 0.0000 0.5000; neighbours 6 O at 2.03 Å
Mn ×2 at 0.0010 0.6259 0.8710; neighbours 6 O at 1.87–1.95 Å
Co ×2 at 0.0008 0.8763 0.6232; neighbours 6 O at 1.88–1.98 Å
Co ×1 at 0.5000 0.5000 0.0000; neighbours 6 O at 1.91 Å
Co ×2 at 0.5011 0.7503 0.7482; neighbours 6 O at 1.87–1.96 Å
O ×2 at 0.1340 0.6088 0.6714; neighbours 1 Mn at 1.87 Å, 2 Co at 1.91–1.96 Å, 3 Li at 2.07–2.22 Å
O ×2 at 0.1086 0.8572 0.4156; neighbours 2 Co at 1.88 Å, 4 Li at 1.92–2.06 Å
O ×2 at 0.6362 0.4833 0.7958; neighbours 1 Mn at 1.90 Å, 2 Co at 1.91–1.96 Å, 3 Li at 2.07–2.20 Å
O ×2 at 0.6395 0.7228 0.5502; neighbours 2 Co at 1.87–1.91 Å, 4 Li at 1.96–2.04 Å
O ×2 at 0.1311 0.3627 0.9200; neighbours 1 Co at 1.92 Å, 2 Mn at 1.93 Å, 3 Li at 2.07–2.30 Å
O ×2 at 0.1305 0.1151 0.1638; neighbours 1 Mn at 1.88 Å, 2 Co at 1.93–1.98 Å, 3 Li at 2.09–2.13 Å
O ×2 at 0.6352 0.9912 0.2813; neighbours 2 Co at 1.88–1.92 Å, 4 Li at 1.93–2.03 Å
O ×2 at 0.6360 0.2403 0.0418; neighbours 1 Mn at 1.90 Å, 2 Co at 1.91–1.96 Å, 3 Li at 2.08–2.25 Å
Volume 256.6 Å³ per formula unit, formation energy −1389 kcal/mol